# Relaxed crystal structures (calculated, ±0.05 eV per atom)

### WH12N3O3F3
Space group P1 (No. 1), 22 atoms in the conventional cell
Cell: a = 5.611 Å, b = 5.988 Å, c = 6.496 Å, α = 107.71 °, β = 106.70 °, γ = 94.30 °
H ×1 at 0.6258 0.2373 0.4828; neighbours 1 N at 1.02 Å
H ×1 at 0.8590 0.4563 0.5464; neighbours 1 N at 1.03 Å
H ×1 at 0.8211 0.1971 0.3310; neighbours 1 N at 1.03 Å
H ×1 at 0.9278 0.2134 0.6105; neighbours 1 N at 1.03 Å
H ×1 at 0.1779 0.5865 0.9722; neighbours 1 N at 1.01 Å
H ×1 at 0.4345 0.7742 0.1654; neighbours 1 N at 1.01 Å
H ×1 at 0.3793 0.2829 0.8367; neighbours 1 F at 1.06 Å
H ×1 at 0.7142 0.5005 0.0703; neighbours 1 F at 0.95 Å
H ×1 at 0.2926 0.8085 0.5294; neighbours 1 N at 1.02 Å
H ×1 at 0.3610 0.7203 0.7563; neighbours 1 N at 1.03 Å
H ×1 at 0.3348 0.5276 0.4956; neighbours 1 N at 1.03 Å
H ×1 at 0.5854 0.7493 0.6397; neighbours 1 N at 1.04 Å
W ×1 at 0.0955 0.0316 0.0261; neighbours 3 O at 1.74–1.82 Å, 1 N at 1.98 Å, 1 F at 2.13 Å
N ×1 at 0.8105 0.2739 0.4927; neighbours 4 H at 1.02 Å
N ×1 at 0.2688 0.7580 0.0428; neighbours 2 H at 1.01 Å, 1 W at 1.98 Å
N ×1 at 0.3926 0.7023 0.6035; neighbours 4 H at 1.02–1.04 Å
O ×1 at 0.2828 0.2163 0.3024; neighbours 1 W at 1.76 Å
O ×1 at 0.1678 0.1941 0.8489; neighbours 1 W at 1.82 Å
O ×1 at 0.7913 0.0358 0.0438; neighbours 1 W at 1.74 Å
F ×1 at 0.8020 0.5906 0.2266; neighbours 1 H at 0.95 Å
F ×1 at 0.9044 0.7584 0.7067; neighbours 1 W at 2.13 Å
F ×1 at 0.5448 0.3640 0.8229; neighbours 1 H at 1.06 Å
Volume 196.0 Å³ per formula unit, formation energy -23.30 eV per formula unit

---

### CrSi2
Space group P6_222 (No. 180), 9 atoms in the conventional cell
Cell: a = 4.414 Å, c = 6.337 Å
Cr ×3 at 0.0000 0.5000 0.1667; neighbours 10 Si at 2.47–2.55 Å, 4 Cr at 3.05 Å
Si ×6 at 0.8341 0.6682 0.5000; neighbours 5 Si at 2.46–2.55 Å, 5 Cr at 2.47–2.55 Å
Volume 35.6 Å³ per formula unit, formation energy -0.87 eV per formula unit
Same arrangement of atoms: TaGe2, VSi2

---

### K3NdAs2S8
Space group C2/c (No. 15), 56 atoms in the conventional cell
Cell: a = 10.330 Å, b = 18.685 Å, c = 8.772 Å, β = 116.58 °
K ×4 at 0.5000 0.5040 0.7500; neighbours 8 S at 3.19–3.46 Å
K ×4 at 0.5000 0.7633 0.7500; neighbours 8 S at 3.20–3.42 Å
K ×4 at 0.0000 0.5000 0.5000; neighbours 8 S at 3.11–3.74 Å
Nd ×4 at 0.5000 0.7428 0.2500; neighbours 8 S at 2.84–3.08 Å
As ×8 at 0.7182 0.6224 0.6060; neighbours 4 S at 2.12–2.17 Å
S ×8 at 0.0128 0.8578 0.5146; neighbours 1 As at 2.17 Å, 1 Nd at 2.84 Å, 3 K at 3.20–3.46 Å
S ×8 at 0.2456 0.5101 0.8712; neighbours 1 As at 2.12 Å, 4 K at 3.11–3.25 Å
S ×8 at 0.8140 0.6764 0.8504; neighbours 1 As at 2.17 Å, 1 Nd at 2.87 Å, 3 K at 3.35–3.74 Å
S ×8 at 0.2008 0.6712 0.0595; neighbours 1 As at 2.17 Å, 2 Nd at 3.04–3.08 Å, 2 K at 3.42–3.72 Å
Volume 378.5 Å³ per formula unit, formation energy -15.35 eV per formula unit

---

### K2V3P4O20
Space group P-1 (No. 2), 58 atoms in the conventional cell
Cell: a = 6.135 Å, b = 10.936 Å, c = 12.829 Å, α = 107.61 °, β = 102.97 °, γ = 98.77 °
K ×2 at 0.4754 0.2173 0.5612; neighbours 10 O at 2.61–3.31 Å
K ×2 at 0.1835 0.1028 0.2116; neighbours 9 O at 2.65–3.37 Å
V ×2 at 0.3558 0.1660 0.8430; neighbours 5 O at 1.57–1.91 Å
V ×2 at 0.6602 0.3963 0.3673; neighbours 6 O at 1.58–2.18 Å
V ×2 at 0.0431 0.4220 0.1009; neighbours 6 O at 1.58–2.42 Å
P ×2 at 0.1791 0.4553 0.3637; neighbours 4 O at 1.52–1.54 Å
P ×2 at 0.8710 0.2324 0.8399; neighbours 4 O at 1.46–1.60 Å
P ×2 at 0.5327 0.3767 0.1064; neighbours 4 O at 1.52–1.54 Å
P ×2 at 0.7647 0.1001 0.3694; neighbours 4 O at 1.51–1.58 Å
O ×2 at 0.3463 0.3647 0.3726; neighbours 1 P at 1.54 Å, 1 V at 1.92 Å, 2 K at 2.84–3.31 Å
O ×2 at 0.9432 0.3686 0.3468; neighbours 1 P at 1.54 Å, 1 V at 1.87 Å
O ×2 at 0.6985 0.5471 0.3813; neighbours 1 V at 1.58 Å, 1 K at 2.89 Å
O ×2 at 0.6058 0.1898 0.3549; neighbours 1 P at 1.51 Å, 1 V at 2.18 Å, 2 K at 2.65–2.88 Å
O ×2 at 0.5296 0.3231 0.2037; neighbours 1 P at 1.53 Å, 1 V at 1.93 Å, 1 K at 3.00 Å
O ×2 at 0.7542 0.4229 0.5272; neighbours 1 P at 1.53 Å, 1 V at 1.92 Å, 1 K at 2.82 Å
O ×2 at 0.0689 0.1649 0.8745; neighbours 1 P at 1.56 Å, 1 V at 1.89 Å, 1 K at 2.84 Å
O ×2 at 0.6612 0.1424 0.8513; neighbours 1 P at 1.56 Å, 1 V at 1.91 Å, 1 K at 2.93 Å
O ×2 at 0.3483 0.2571 0.7693; neighbours 1 V at 1.57 Å, 1 K at 2.87 Å
O ×2 at 0.3974 0.9933 0.9901; neighbours 1 O at 1.20 Å, 1 K at 3.37 Å
O ×2 at 0.2450 0.9909 0.7538; neighbours 1 P at 1.58 Å, 1 V at 1.83 Å, 1 K at 2.85 Å
O ×2 at 0.4829 0.2568 0.9993; neighbours 1 P at 1.52 Å, 1 V at 1.86 Å
O ×2 at 0.9282 0.3739 0.9375; neighbours 1 P at 1.60 Å, 2 V at 1.93–2.42 Å
O ×2 at 0.1811 0.5033 0.2644; neighbours 1 P at 1.52 Å, 1 V at 1.94 Å, 1 K at 3.25 Å
O ×2 at 0.7687 0.4652 0.1259; neighbours 1 P at 1.54 Å, 1 V at 1.89 Å
O ×2 at 0.0040 0.2752 0.0986; neighbours 1 V at 1.58 Å, 1 K at 2.90 Å
O ×2 at 0.3505 0.4569 0.0935; neighbours 1 P at 1.53 Å, 1 V at 1.90 Å
O ×2 at 0.8366 0.2431 0.7266; neighbours 1 P at 1.46 Å, 1 K at 2.61 Å
O ×2 at 0.7113 0.0203 0.4424; neighbours 1 P at 1.51 Å, 2 K at 2.66–3.00 Å
O ×2 at 0.0187 0.1663 0.4337; neighbours 1 P at 1.53 Å, 2 K at 2.78–3.15 Å
Volume 388.3 Å³ per formula unit, formation energy -66.20 eV per formula unit

---

### Nb2Se17Cl12
Space group P-1 (No. 2), 62 atoms in the conventional cell
Cell: a = 11.398 Å, b = 12.857 Å, c = 13.076 Å, α = 111.66 °, β = 99.87 °, γ = 98.88 °
Nb ×2 at 0.3111 0.7277 0.5250; neighbours 6 Cl at 2.33–2.39 Å
Nb ×2 at 0.8442 0.7194 0.9922; neighbours 6 Cl at 2.32–2.45 Å
Se ×2 at 0.4893 0.8261 0.9874; neighbours 2 Se at 2.30–2.40 Å
Se ×2 at 0.1097 0.4016 0.6600; neighbours 2 Se at 2.32–2.35 Å
Se ×2 at 0.7360 0.1054 0.7805; neighbours 2 Se at 2.32–2.37 Å
Se ×2 at 0.6900 0.6198 0.3422; neighbours 3 Se at 2.35–2.49 Å
Se ×2 at 0.3256 0.9049 0.9571; neighbours 2 Se at 2.30–2.35 Å
Se ×2 at 0.1148 0.3018 0.3734; neighbours 2 Se at 2.30–2.33 Å
Se ×2 at 0.1839 0.6279 0.9375; neighbours 2 Se at 2.33 Å
Se ×2 at 0.3944 0.6361 0.9648; neighbours 3 Se at 2.34–2.49 Å
Se ×2 at 0.0394 0.0250 0.3961; neighbours 2 Se at 2.32–2.36 Å
Se ×2 at 0.1473 0.6010 0.7475; neighbours 2 Se at 2.32 Å
Se ×2 at 0.4535 0.8454 0.2612; neighbours 2 Se at 2.27–2.37 Å
Se ×2 at 0.6716 0.9758 0.8557; neighbours 2 Se at 2.32–2.35 Å
Se ×2 at 0.7443 0.8090 0.3300; neighbours 2 Se at 2.27–2.49 Å
Se ×2 at 0.2457 0.0601 0.4936; neighbours 2 Se at 2.27–2.36 Å
Se ×2 at 0.0680 0.1034 0.2657; neighbours 2 Se at 2.32 Å
Se ×2 at 0.6014 0.3483 0.8391; neighbours 2 Se at 2.27–2.49 Å
Se ×2 at 0.3181 0.3394 0.4643; neighbours 2 Se at 2.30–2.41 Å
Cl ×2 at 0.0249 0.2839 0.8531; neighbours 1 Nb at 2.32 Å
Cl ×2 at 0.3228 0.3814 0.9581; neighbours 1 Nb at 2.45 Å
Cl ×2 at 0.3040 0.2986 0.1646; neighbours 1 Nb at 2.34 Å
Cl ×2 at 0.7675 0.1499 0.3359; neighbours 1 Nb at 2.34 Å
Cl ×2 at 0.0020 0.1678 0.0431; neighbours 1 Nb at 2.32 Å
Cl ×2 at 0.3934 0.6018 0.3853; neighbours 1 Nb at 2.39 Å
Cl ×2 at 0.1463 0.5729 0.4932; neighbours 1 Nb at 2.37 Å
Cl ×2 at 0.7978 0.8902 0.1098; neighbours 1 Nb at 2.37 Å
Cl ×2 at 0.8845 0.5462 0.8784; neighbours 1 Nb at 2.34 Å
Cl ×2 at 0.5711 0.3192 0.3410; neighbours 1 Nb at 2.34 Å
Cl ×2 at 0.4667 0.8839 0.5533; neighbours 1 Nb at 2.33 Å
Cl ×2 at 0.1876 0.7565 0.3792; neighbours 1 Nb at 2.35 Å
Volume 852.2 Å³ per formula unit, formation energy -18.11 eV per formula unit

---

### TbCo9Si2
Space group I4_1/amd (No. 141), 48 atoms in the conventional cell, origin choice 2
Cell: a = 9.650 Å, c = 6.266 Å
Tb ×4 at 0.5000 0.7500 0.8750; neighbours 18 Co at 3.02–3.13 Å, 4 Si at 3.37 Å
Co ×4 at 0.5000 0.2500 0.6250; neighbours 4 Si at 2.54 Å, 8 Co at 2.60 Å, 2 Tb at 3.13 Å
Co ×32 at 0.3767 0.9557 0.1846; neighbours 2 Si at 2.35–2.37 Å, 9 Co at 2.38–3.43 Å, 2 Tb at 3.02–3.10 Å
Si ×8 at 0.2500 0.7500 0.2500; neighbours 10 Co at 2.35–2.54 Å, 2 Tb at 3.37 Å
Volume 145.9 Å³ per formula unit, formation energy -3.39 eV per formula unit
Same arrangement of atoms: ErCo9Si2

---

### Ca5B3O9F
Space group Cm (No. 8), 36 atoms in the conventional cell
Cell: a = 8.111 Å, b = 16.007 Å, c = 3.526 Å, β = 100.72 °
Ca ×4 at 0.0604 0.6781 0.0044; neighbours 8 O at 2.32–3.01 Å
Ca ×4 at 0.1833 0.8825 0.3485; neighbours 5 O at 2.28–2.34 Å, 1 F at 2.38 Å
Ca ×2 at 0.2953 0.5000 0.6400; neighbours 4 O at 2.26–2.37 Å, 2 F at 2.35–2.45 Å
B ×4 at 0.8766 0.8039 0.5922; neighbours 3 O at 1.38 Å
B ×2 at 0.9405 0.5000 0.9652; neighbours 3 O at 1.37 Å
O ×2 at 0.6125 0.0000 0.0534; neighbours 1 B at 1.37 Å, 4 Ca at 2.26–2.88 Å
O ×4 at 0.7390 0.8548 0.5799; neighbours 1 B at 1.38 Å, 3 Ca at 2.32–2.37 Å
O ×4 at 0.3534 0.9257 0.9201; neighbours 1 B at 1.38 Å, 3 Ca at 2.33–2.34 Å
O ×4 at 0.0318 0.8272 0.7951; neighbours 1 B at 1.38 Å, 3 Ca at 2.28–2.50 Å
O ×4 at 0.8646 0.7279 0.4054; neighbours 1 B at 1.38 Å, 4 Ca at 2.28–3.01 Å
F ×2 at 0.9999 0.0000 0.2478; neighbours 4 Ca at 2.35–2.45 Å
Volume 224.9 Å³ per formula unit, formation energy -59.97 eV per formula unit

---

### HgC8N2I4
Space group P2_12_12_1 (No. 19), 60 atoms in the conventional cell
Cell: a = 7.356 Å, b = 10.608 Å, c = 17.849 Å
Hg ×4 at 0.3993 0.7365 0.8593; neighbours 1 C at 2.04 Å, 2 I at 2.60–3.69 Å
C ×4 at 0.9041 0.8977 0.5659; neighbours 3 C at 1.36–1.43 Å
C ×4 at 0.2550 0.8935 0.7177; neighbours 1 N at 1.18 Å
C ×4 at 0.0026 0.8501 0.6269; neighbours 1 N at 1.33 Å, 2 C at 1.34–1.40 Å
C ×4 at 0.8343 0.8048 0.6161; neighbours 2 C at 1.34–1.43 Å, 1 I at 2.03 Å
C ×4 at 0.4545 0.9450 0.9809; neighbours 2 C at 1.37–1.44 Å, 1 I at 2.07 Å
C ×4 at 0.7156 0.8915 0.9277; neighbours 1 N at 1.31 Å, 1 C at 1.44 Å, 1 I at 2.09 Å
C ×4 at 0.6054 0.0157 0.0098; neighbours 2 C at 1.36–1.44 Å, 1 N at 1.40 Å
C ×4 at 0.5233 0.8652 0.9273; neighbours 2 C at 1.37–1.44 Å, 1 Hg at 2.04 Å
I ×4 at 0.8950 0.7909 0.8592; neighbours 1 C at 2.09 Å, 1 Hg at 3.69 Å
I ×4 at 0.2645 0.5694 0.7681; neighbours 1 Hg at 2.60 Å
I ×4 at 0.6820 0.5226 0.9967; neighbours 1 C at 2.07 Å
I ×4 at 0.3773 0.2028 0.8436; neighbours 1 C at 2.03 Å
N ×4 at 0.1433 0.8673 0.6729; neighbours 2 C at 1.18–1.33 Å
N ×4 at 0.7670 0.9804 0.9742; neighbours 2 C at 1.31–1.40 Å
Volume 348.2 Å³ per formula unit, formation energy 9.90 eV per formula unit